KLiSb3O8 polymorphs (computed, from a machine-learned potential, ±2 kcal/mol)

A) Cm, 167.8 Å³ per formula unit, energy above the lowest 0.0 kcal/mol; a = 14.267 Å, b = 9.656 Å, c = 10.117 Å, β = 133.7 °
   K: 8 to 10 O at 2.61–3.49 Å
   Li: 5 O at 1.81–2.45 Å
   Sb: 4 to 6 O at 1.92–2.33 Å
   O: 2 to 3 Sb at 1.92–2.33 Å, 0 to 2 K at 2.61–3.49 Å, 0 to 3 Li at 1.81–2.45 Å
B) P1, 174.2 Å³ per formula unit, energy above the lowest 3.5 kcal/mol; a = 6.338 Å, b = 7.460 Å, c = 7.718 Å, α = 85.9 °, β = 79.2 °, γ = 76.5 °
   K: 8 O at 2.66–3.47 Å
   Li: 5 O at 1.88–2.44 Å
   Sb: 6 O at 1.86–2.44 Å
   O: 1 to 3 Sb at 1.86–2.44 Å, 0 to 2 Li at 1.88–2.44 Å, 0 to 2 K at 2.66–3.47 Å
C) P1, 201.3 Å³ per formula unit, energy above the lowest 67.7 kcal/mol; a = 8.325 Å, b = 9.394 Å, c = 9.598 Å, α = 111.0 °, β = 109.8 °, γ = 103.5 °
   K: 5 to 7 O at 2.54–3.21 Å
   Li: 3 to 5 O at 1.82–2.44 Å
   Sb: 3 to 6 O at 1.82–2.22 Å
   O: 1 to 3 Sb at 1.82–2.22 Å, 0 to 2 K at 2.54–3.21 Å, 0 to 2 Li at 1.82–2.44 Å, 0 to 1 O at 1.47 Å

* * *

KLiWO4 polymorphs (±7 meV/atom)

a) Cc, 115.2 Å³ per formula unit, relative energy 9 meV/atom; a = 5.423 Å, b = 9.317 Å, c = 9.125 Å, β = 91.1 °
   K: 8 O at 2.69–3.38 Å
   Li: 4 O at 1.90–1.95 Å
   W: 4 O at 1.78 Å
   O: 1 W at 1.78 Å, 1 Li at 1.90–1.95 Å, 2 K at 2.69–3.38 Å
b) P2_1/c, 113.7 Å³ per formula unit, relative energy 0 meV/atom; a = 9.329 Å, b = 8.940 Å, c = 18.792 Å, β = 119.5 °
   K: 6 to 11 O at 2.65–3.53 Å
   Li: 4 O at 1.93–1.94 Å
   W: 4 O at 1.77 Å
   O: 1 W at 1.77 Å, 1 Li at 1.93–1.94 Å, 1 to 2 K at 2.65–3.53 Å

* * *

KLiYF5 polymorphs (±5 kJ/mol)

a) P2_1/c, 108.1 Å³ per formula unit, relative energy 1.0 kJ/mol; a = 6.355 Å, b = 23.597 Å, c = 6.283 Å, β = 113.4 °
   K: 9 F at 2.59–3.03 Å
   Li: 4 F at 1.80–1.98 Å
   Y: 8 F at 2.19–2.32 Å
   F: 1 to 2 Y at 2.19–2.32 Å, 1 to 2 K at 2.59–3.03 Å, 0 to 2 Li at 1.80–1.98 Å
b) P2_1/c, 107.0 Å³ per formula unit, relative energy 0.0 kJ/mol; a = 6.414 Å, b = 11.663 Å, c = 6.246 Å, β = 113.6 °
   K: 9 F at 2.60–3.08 Å
   Li: 4 F at 1.83–1.96 Å
   Y: 8 F at 2.20–2.31 Å
   F: 0 to 2 Li at 1.83–1.96 Å, 1 to 2 Y at 2.20–2.31 Å, 1 to 2 K at 2.60–3.08 Å

* * *

KLiZnP2O7 polymorphs (±7 meV/atom)

1) Pmc2_1, 158.7 Å³ per formula unit, energy above the lowest 2 meV/atom; a = 12.401 Å, b = 5.027 Å, c = 10.181 Å
   K: 10 to 12 O at 2.77–3.54 Å
   Li: 4 O at 1.90–1.92 Å
   Zn: 4 O at 1.93–1.95 Å
   P: 4 O at 1.49–1.61 Å
   O: 1 to 2 P at 1.49–1.61 Å, 0 to 1 Li at 1.90–1.92 Å, 0 to 2 K at 2.77–3.54 Å, 0 to 1 Zn at 1.93–1.95 Å

2) Pc, 155.6 Å³ per formula unit, energy above the lowest 0 meV/atom; a = 12.307 Å, b = 5.021 Å, c = 10.073 Å, β = 91.5 °
   K: 10 O at 2.73–3.52 Å
   Li: 4 O at 1.89–1.95 Å
   Zn: 4 O at 1.93–1.97 Å
   P: 4 O at 1.49–1.62 Å
   O: 1 to 2 P at 1.49–1.62 Å, 0 to 2 K at 2.73–3.52 Å, 0 to 1 Li at 1.89–1.95 Å, 0 to 1 Zn at 1.93–1.97 Å

* * *

KLuMo2O8 polymorphs (±8 kJ/mol)

1) P-3m1, 216.2 Å³ per formula unit, relative energy 49.8 kJ/mol
   K: 12 O at 2.82–3.40 Å
   Lu: 6 O at 2.19 Å
   Mo: 4 O at 1.72–1.78 Å
   O: 1 Mo at 1.78 Å, 1 Lu at 2.19 Å, 1 K at 2.82 Å
   O: 1 Mo at 1.72 Å, 3 K at 3.40 Å

2) C2/c, 151.8 Å³ per formula unit, relative energy 0.0 kJ/mol
   K: 12 O at 2.70–3.21 Å
   Lu: 8 O at 2.21–2.58 Å
   Mo: 6 O at 1.75–2.42 Å
   O: 2 Mo at 1.75–2.42 Å, 2 K at 2.70 Å
   O: 1 Mo at 1.81 Å, 2 Lu at 2.31–2.58 Å, 1 K at 3.14 Å
   O: 2 Mo at 1.95–2.09 Å, 1 Lu at 2.21 Å, 1 K at 3.04 Å
   O: 1 Mo at 1.77 Å, 1 Lu at 2.24 Å, 2 K at 2.94–3.21 Å

3) Pbcn, 177.7 Å³ per formula unit, relative energy 8.3 kJ/mol
   K: 8 O at 2.67–3.47 Å
   Lu: 8 O at 2.24–2.44 Å
   Mo: 6 O at 1.72–2.67 Å
   O: 1 Mo at 1.72 Å, 2 K at 2.67–2.76 Å
   O: 1 Mo at 1.76 Å, 1 Lu at 2.26 Å, 1 K at 3.47 Å
   O: 2 Mo at 1.85–2.67 Å, 2 Lu at 2.33–2.44 Å
   O: 2 Mo at 1.79–2.65 Å, 1 Lu at 2.24 Å, 1 K at 2.78 Å

* * *

KMg14Al polymorphs (±7 meV/atom)

1) Amm2, 381.0 Å³ per formula unit, energy above the lowest 0 meV/atom; a = 10.416 Å, b = 6.538 Å, c = 11.191 Å
   K: 10 Mg at 3.23–3.33 Å, 2 Al at 3.27 Å
   Mg: 8 to 12 Mg at 3.11–3.39 Å, 0 to 1 Al at 3.06–3.21 Å, 0 to 2 K at 3.23–3.33 Å
   Al: 8 Mg at 3.06–3.21 Å, 2 K at 3.27 Å
2) P-6m2, 381.1 Å³ per formula unit, energy above the lowest 4 meV/atom; a = 6.475 Å, c = 10.495 Å
   K: 12 Mg at 3.24–3.38 Å
   Mg: 10 to 12 Mg at 3.09–3.35 Å, 0 to 2 Al at 3.09–3.24 Å, 0 to 2 K at 3.24–3.38 Å
   Al: 12 Mg at 3.09–3.24 Å